MgEr2 polymorphs (calculated, ±0.5 kcal/mol)

a) Cmcm, 82.4 Å³ per formula unit, energy above the lowest 0.0 kcal/mol
   Er: 6 Mg at 3.25–3.28 Å, 8 Er at 3.52–4.13 Å
   Er: 2 Mg at 3.25 Å, 10 Er at 3.34–3.62 Å
   Mg: 8 Er at 3.25–3.28 Å

b) I4/mmm, 82.9 Å³ per formula unit, energy above the lowest 0.8 kcal/mol
   Er: 4 Mg at 3.25 Å, 9 Er at 3.46–4.06 Å
   Mg: 8 Er at 3.25 Å

---

MgEr2Nb2O8 polymorphs (±7 meV/atom)

1) P1, 166.7 Å³ per formula unit, energy above the lowest 106 meV/atom
   Er: 6 O at 2.15–2.37 Å
   Mg: 6 O at 1.98–2.15 Å
   Nb: 6 O at 1.89–2.60 Å, 1 Nb at 2.73 Å
   O: 1 to 2 Nb at 1.89–2.60 Å, 0 to 1 Mg at 1.98–2.15 Å, 1 to 2 Er at 2.15–2.37 Å

2) P1, 166.9 Å³ per formula unit, energy above the lowest 0 meV/atom
   Er: 6 to 7 O at 2.12–3.13 Å
   Mg: 5 O at 1.98–2.10 Å
   Nb: 6 O at 1.87–2.21 Å, 1 Nb at 2.73 Å
   O: 1 to 2 Nb at 1.87–2.21 Å, 1 to 2 Er at 2.12–3.13 Å, 0 to 1 Mg at 1.98–2.10 Å

---

MgEr2S4 polymorphs (±5 kJ/mol)

A) Pca2_1, 146.9 Å³ per formula unit, energy above the lowest 0.0 kJ/mol; a = 12.518 Å, b = 7.446 Å, c = 12.613 Å
   Er: 6 to 7 S at 2.63–2.98 Å
   Mg: 6 S at 2.53–2.70 Å
   S: 1 to 2 Mg at 2.53–2.70 Å, 3 to 4 Er at 2.63–2.98 Å

B) Cmc2_1, 146.6 Å³ per formula unit, energy above the lowest 1.6 kJ/mol; a = 3.738 Å, b = 12.345 Å, c = 12.705 Å
   Er: 6 to 7 S at 2.65–2.96 Å
   Mg: 6 S at 2.53–2.62 Å
   S: 1 to 2 Mg at 2.53–2.62 Å, 3 to 4 Er at 2.65–2.96 Å

C) Fd-3m, 167.3 Å³ per formula unit, energy above the lowest 1.9 kJ/mol; a = 11.021 Å
   Er: 6 S at 2.70 Å
   Mg: 4 S at 2.48 Å
   S: 1 Mg at 2.48 Å, 3 Er at 2.70 Å

D) I2_12_12_1, 161.1 Å³ per formula unit, energy above the lowest 25.7 kJ/mol; a = 8.059 Å, b = 8.941 Å, c = 8.942 Å
   Er: 6 S at 2.66–2.77 Å
   Mg: 4 S at 2.48 Å
   S: 1 Mg at 2.48 Å, 3 Er at 2.66–2.77 Å

E) P-1, 176.3 Å³ per formula unit, energy above the lowest 130.5 kJ/mol; a = 7.300 Å, b = 8.603 Å, c = 11.492 Å, α = 100.2 °, β = 96.4 °, γ = 91.0 °
   Er: 5 to 6 S at 2.53–2.97 Å
   Mg: 4 to 5 S at 2.36–2.79 Å
   S: 2 to 3 Er at 2.53–2.97 Å, 0 to 2 Mg at 2.36–2.79 Å

F) Pnma, 155.8 Å³ per formula unit, energy above the lowest 42.3 kJ/mol; a = 12.492 Å, b = 3.801 Å, c = 13.129 Å
   Er: 6 S at 2.62–2.79 Å
   Mg: 5 S at 2.54–2.61 Å
   S: 0 to 3 Mg at 2.54–2.61 Å, 2 to 4 Er at 2.62–2.79 Å

---

MgEr2Se4 polymorphs (±7 meV/atom)

a) Pnma, 189.6 Å³ per formula unit, energy above the lowest 17 meV/atom
   Er: 6 Se at 2.79–2.85 Å
   Er: 6 Se at 2.80–2.89 Å
   Mg: 4 Se at 2.50–2.58 Å
   Se: 1 Mg at 2.57 Å, 3 Er at 2.84–2.89 Å
   Se: 1 Mg at 2.58 Å, 3 Er at 2.80–2.83 Å
   Se: 1 Mg at 2.50 Å, 3 Er at 2.79–2.84 Å

b) Pnma, 178.5 Å³ per formula unit, energy above the lowest 255 meV/atom
   Er: 7 Se at 2.79–3.14 Å
   Er: 6 Se at 2.65–2.92 Å
   Mg: 4 Se at 2.43–2.59 Å
   Se: 1 Mg at 2.59 Å, 4 Er at 2.87–3.14 Å
   Se: 1 Mg at 2.43 Å, 2 Er at 2.65–2.83 Å
   Se: 1 Mg at 2.57 Å, 3 Er at 2.79–2.81 Å

c) Fd-3m, 191.0 Å³ per formula unit, energy above the lowest 0 meV/atom
   Er: 6 Se at 2.82 Å
   Mg: 4 Se at 2.59 Å
   Se: 1 Mg at 2.59 Å, 3 Er at 2.82 Å